Crystal structure (calculated, machine-learned potential, ±5 kJ/mol per atom)

K4Na2FeH3F12
Space group P2 (No. 3), 22 atoms in the conventional cell
Cell: a = 5.790 Å, b = 5.897 Å, c = 8.386 Å, β = 94.17 °
K ×2; neighbours 11 F at 2.72–3.28 Å, 1 H at 2.78 Å
K ×2; neighbours 2 H at 2.59–2.75 Å, 11 F at 2.73–3.05 Å
Na ×1; neighbours 6 F at 2.23–2.26 Å
Na ×1; neighbours 6 F at 2.20–2.22 Å
Fe ×1; neighbours 6 F at 1.92–1.93 Å
H ×2; neighbours 2 K at 2.75–2.78 Å
H ×1; neighbours 2 K at 2.59 Å
F ×2; neighbours 1 Fe at 1.93 Å, 1 Na at 2.22 Å, 4 K at 2.73–3.21 Å
F ×2; neighbours 1 Fe at 1.93 Å, 1 Na at 2.26 Å, 4 K at 2.74–3.06 Å
F ×2; neighbours 1 Fe at 1.92 Å, 1 Na at 2.21 Å, 4 K at 2.74–3.28 Å
F ×2; neighbours 1 Na at 2.23 Å, 3 K at 2.74–2.91 Å
F ×2; neighbours 1 Na at 2.20 Å, 4 K at 2.72–3.08 Å
F ×2; neighbours 1 Na at 2.23 Å, 3 K at 2.77–2.79 Å
Volume 285.6 Å³ per formula unit, formation energy -5615 kJ/mol